## Polymorphs of Sb5O7F (computed, machine-learned potential, ±8 kJ/mol)

a) P-1, 214.7 Å³ per formula unit, relative energy 46.8 kJ/mol; a = 4.083 Å, b = 9.002 Å, c = 11.826 Å, α = 98.9 °, β = 90.3 °, γ = 90.3 °
   Sb: 4 O at 1.95–2.42 Å, 0 to 1 F at 2.12 Å
   O: 2 to 4 Sb at 1.95–2.42 Å
   F: 1 Sb at 2.12 Å
b) P-1, 221.5 Å³ per formula unit, relative energy 52.7 kJ/mol; a = 4.087 Å, b = 10.195 Å, c = 11.578 Å, α = 69.3 °, β = 89.8 °, γ = 79.7 °
   Sb: 4 O at 1.94–2.34 Å, 0 to 1 F at 2.10 Å
   O: 2 to 4 Sb at 1.94–2.34 Å
   F: 1 Sb at 2.10 Å
c) C2/c, 249.8 Å³ per formula unit, relative energy 0.0 kJ/mol; a = 24.165 Å, b = 15.858 Å, c = 5.306 Å, β = 100.7 °
   Sb: 2 to 4 O at 1.95–2.18 Å, 0 to 1 F at 2.02 Å
   O: 2 to 3 Sb at 1.95–2.18 Å
   F: 1 Sb at 2.02 Å
d) P2_1/c, 242.6 Å³ per formula unit, relative energy 19.6 kJ/mol; a = 6.641 Å, b = 12.602 Å, c = 13.339 Å, β = 119.6 °
   Sb: 3 O at 1.92–2.08 Å, 0 to 1 F at 2.17 Å
   O: 2 to 3 Sb at 1.92–2.08 Å
   F: 1 Sb at 2.17 Å


## Polymorphs of MgSb2O4F2 (±1.4 kcal/mol)

1) P1, 125.3 Å³ per formula unit, relative energy 3.3 kcal/mol; a = 5.159 Å, b = 5.338 Å, c = 5.655 Å, α = 69.3 °, β = 65.6 °, γ = 64.8 °
   Mg: 2 F at 1.97–2.09 Å, 4 O at 1.98–2.17 Å
   Sb: 3 to 4 O at 1.86–2.04 Å, 0 to 2 F at 1.98–2.03 Å
   O: 1 to 2 Sb at 1.86–2.04 Å, 1 Mg at 1.98–2.17 Å
   F: 1 Sb at 1.98–2.03 Å, 1 Mg at 1.97–2.09 Å

2) P1, 122.2 Å³ per formula unit, relative energy 4.7 kcal/mol; a = 5.097 Å, b = 5.361 Å, c = 5.559 Å, α = 92.3 °, β = 115.2 °, γ = 113.3 °
   Mg: 2 F at 1.96–1.99 Å, 4 O at 2.04–2.26 Å
   Sb: 4 O at 1.87–2.43 Å, 0 to 2 F at 2.04 Å
   O: 2 Sb at 1.87–2.43 Å, 1 Mg at 2.04–2.26 Å
   F: 1 Mg at 1.96–1.99 Å, 1 Sb at 2.04 Å

3) P1, 122.2 Å³ per formula unit, relative energy 0.0 kcal/mol; a = 4.988 Å, b = 5.127 Å, c = 5.265 Å, α = 112.9 °, β = 98.9 °, γ = 90.4 °
   Mg: 2 F at 2.03 Å, 4 O at 2.04–2.10 Å
   Sb: 4 O at 1.91–2.25 Å, 0 to 2 F at 1.98 Å
   O: 2 Sb at 1.91–2.25 Å, 1 Mg at 2.04–2.10 Å
   F: 1 Sb at 1.98 Å, 1 Mg at 2.03 Å


## Crystal structure (±3 kJ/mol per atom)

### SbPOF8
Space group P2_1/c (No. 14), 44 atoms in the conventional cell
Cell: a = 5.205 Å, b = 16.975 Å, c = 7.471 Å, β = 98.10 °
Sb ×4 at 0.0294 0.1198 0.7610
P ×4 at 0.6143 0.1311 0.3539
O ×4 at 0.1819 0.8696 0.4911
F ×4 at 0.7349 0.4240 0.3341
F ×4 at 0.2988 0.1623 0.6518
F ×4 at 0.7782 0.6144 0.5101
F ×4 at 0.8732 0.5201 0.8107
F ×4 at 0.0862 0.7785 0.1976
F ×4 at 0.5487 0.7037 0.1621
F ×4 at 0.5757 0.9350 0.6477
F ×4 at 0.2795 0.8739 0.8210
Volume 163.4 Å³ per formula unit, formation energy -2698 kJ/mol


## Polymorphs of SbO2F (±0.6 kcal/mol)

a) Cc, 48.5 Å³ per formula unit, relative energy 0.0 kcal/mol; a = 8.501 Å, b = 5.104 Å, c = 5.415 Å, β = 124.4 °
   Sb (0.029, 0.218, 0.850): 4 O at 1.89 Å, 2 F at 2.06–2.10 Å
   O (0.790, 0.384, 0.585): 2 Sb at 1.90 Å
   O (0.461, 0.419, 0.602): 2 Sb at 1.89 Å
   F (0.099, 0.444, 0.600): 2 Sb at 2.06–2.10 Å

b) C2/c, 48.5 Å³ per formula unit, relative energy 1.7 kcal/mol; a = 8.986 Å, b = 4.820 Å, c = 5.216 Å, β = 120.8 °
   Sb (0.250, 0.250, 0.500): 4 O at 1.91 Å, 2 F at 2.05 Å
   O (0.184, 0.073, 0.753): 2 Sb at 1.91 Å
   F (0.500, 0.889, 0.250): 2 Sb at 2.05 Å


## Lowest-energy products of mixtures of solids, 0 K

6 SbF3 + 2 XeF2 ⟶ 2 Xe + Sb2F7 + Sb4F15   -630 ± 60 kJ/mol
PrCl3 + AsCl3: no products of lower energy found
MgTe + Ni: no products of lower energy found
CaO + Pm: no products of lower energy found
Sc2Te3 + 2 Tm ⟶ Sc2Te + 2 TmTe   -189 ± 30 kJ/mol
2 SbF3 + CeF4 ⟶ CeF3 + Sb2F7   -42 ± 9 kJ/mol
3 GeBr2 + 2 In ⟶ 3 Ge + 2 InBr3   -261 ± 20 kJ/mol
EuN + U ⟶ Eu + UN   -60 ± 20 kJ/mol
Lu2Se3 + 2 Tm ⟶ Lu + LuSe + 2 TmSe   -106 ± 30 kJ/mol
SmBr3 + SiBr4: no products of lower energy found


## Crystal structure (±0.03 eV/atom)

### SbF5
Space group P-1 (No. 2), 12 atoms in the conventional cell
Cell: a = 5.134 Å, b = 5.630 Å, c = 7.653 Å, α = 89.24 °, β = 89.63 °, γ = 70.71 °
Sb ×1 at 0.5000 0.0000 0.5000
Sb ×1 at 0.5000 0.0000 0.0000
F ×2 at 0.3683 0.0322 0.2503
F ×2 at 0.2678 0.8215 0.5575
F ×2 at 0.2252 0.2943 0.9420
F ×2 at 0.7730 0.7043 0.4460
F ×2 at 0.2698 0.8197 0.9487
Volume 104.4 Å³ per formula unit, formation energy -2.298 eV/atom


## Lowest-energy products of mixtures of solids, 0 K

SbF5 + GeF2 → GeF4 + SbF3   -47 ± 1.5 kcal/mol
ZrS2 + ReS2: no products of lower energy found
Ag2Se + Mg → 2 Ag + MgSe   -60 ± 4 kcal/mol
12 ErI3 + 7 Tb → 3 Er4I5 + 7 TbI3   -6 ± 18 kcal/mol


## Reaction energies between solids at 0 K

2 SbF5 + BaF2 = BaSb2F12   -2.15 ± 0.11 eV
HfS2 + Tb2S3 = Tb2HfS5   -0.24 ± 0.18 eV
ThO2 + 2 B2O3 = ThB4O8   -0.45 ± 0.2 eV